# Crystal structures (computed, ±0.7 kcal/mol per atom)

### CsI
Space group Cmcm (No. 63), 8 atoms in the conventional cell
Cell: a = 4.715 Å, b = 13.916 Å, c = 6.050 Å
Cs ×4 at 0.0000 0.3877 0.7500
I ×4 at 0.5000 0.3828 0.2500
Volume 99.2 Å³ per formula unit, formation energy -82 kcal/mol

### CsI
Space group Pm-3m (No. 221), 2 atoms in the conventional cell
Cell: a = 4.493 Å
Cs ×1 at 0.0000 0.0000 0.0000
I ×1 at 0.5000 0.5000 0.5000
Volume 90.7 Å³ per formula unit, formation energy -83 kcal/mol

### Cs3InI6
Space group Fm-3m (No. 225), 40 atoms in the conventional cell
Cell: a = 12.710 Å
Cs ×8 at 0.2500 0.2500 0.7500
Cs ×4 at 0.5000 0.5000 0.5000
In ×4 at 0.5000 0.0000 0.5000
I ×24 at 0.2258 0.5000 0.5000
Volume 513.3 Å³ per formula unit, formation energy -288 kcal/mol

# Crystal structures (±0.03 eV per atom)

### CsInI3
Space group P4mm (No. 99), 5 atoms in the conventional cell
Cell: a = 5.994 Å, c = 5.996 Å
Cs ×1 at 0.0000 0.0000 0.0103; neighbours 12 I at 4.23–4.25 Å
In ×1 at 0.5000 0.5000 0.5130; neighbours 6 I at 3.00 Å
I ×2 at 0.0000 0.5000 0.5123; neighbours 2 In at 3.00 Å, 4 Cs at 4.23–4.25 Å
I ×1 at 0.5000 0.5000 0.0126; neighbours 2 In at 3.00 Å, 4 Cs at 4.24 Å
Volume 215.4 Å³ per formula unit, formation energy -5.26 eV per formula unit

### CsInI3
Space group P-1 (No. 2), 20 atoms in the conventional cell
Cell: a = 9.760 Å, b = 10.507 Å, c = 11.000 Å, α = 72.71 °, β = 67.31 °, γ = 83.70 °
Cs ×2 at 0.0956 0.8489 0.2852; neighbours 9 I at 3.70–4.97 Å
Cs ×2 at 0.7493 0.3865 0.2510; neighbours 8 I at 3.68–4.29 Å
In ×2 at 0.6016 0.8330 0.2970; neighbours 4 I at 2.69–2.74 Å
In ×2 at 0.3376 0.3651 0.1807; neighbours 4 I at 2.99–3.71 Å
I ×2 at 0.7043 0.6372 0.4689; neighbours 2 In at 2.74–3.71 Å, 3 Cs at 3.95–4.29 Å
I ×2 at 0.4766 0.2875 0.8561; neighbours 2 In at 2.74–3.61 Å, 2 Cs at 3.99–4.11 Å
I ×2 at 0.8806 0.4155 0.8820; neighbours 1 In at 3.07 Å, 3 Cs at 3.68–3.91 Å
I ×2 at 0.6512 0.0658 0.5537; neighbours 1 In at 2.69 Å, 3 Cs at 3.86–4.97 Å
I ×2 at 0.7975 0.0328 0.1358; neighbours 1 In at 2.69 Å, 3 Cs at 3.93–4.19 Å
I ×2 at 0.0655 0.1921 0.3263; neighbours 1 In at 2.99 Å, 3 Cs at 3.73–3.85 Å
Volume 248.4 Å³ per formula unit, formation energy -5.19 eV per formula unit